# Relaxed crystal structures (calculated, ±0.03 eV per atom)

Ba3Ti3O8
Space group C2/m (No. 12), 28 atoms in the conventional cell
Cell: a = 9.936 Å, b = 5.602 Å, c = 6.936 Å, β = 91.62 °
Ba ×4 at 0.8349 0.5000 0.1681; neighbours 11 O at 2.79–2.89 Å
Ba ×2 at 0.5000 0.5000 0.5000; neighbours 10 O at 2.81–2.85 Å
Ti ×4 at 0.8186 0.5000 0.6841; neighbours 5 O at 1.87–2.00 Å
Ti ×2 at 0.5000 0.5000 0.0000; neighbours 6 O at 2.02 Å
O ×8 at 0.5814 0.2455 0.1737; neighbours 2 Ti at 1.95–2.02 Å, 4 Ba at 2.81–2.89 Å
O ×4 at 0.7500 0.2500 0.5000; neighbours 2 Ti at 2.00 Å, 4 Ba at 2.84 Å
O ×4 at 0.8328 0.0000 0.1618; neighbours 2 Ti at 1.87–2.03 Å, 4 Ba at 2.79–2.84 Å
Volume 193.0 Å³ per formula unit, formation energy -45.47 eV per formula unit

---

Ba2Ti9O20
Space group P-1 (No. 2), 124 atoms in the conventional cell
Cell: a = 7.452 Å, b = 14.011 Å, c = 14.289 Å, α = 89.98 °, β = 79.42 °, γ = 84.33 °
Ba: neighbours 11 to 12 O at 2.73–3.20 Å
Ti: neighbours 6 O at 1.76–2.30 Å, 0 to 1 Ti at 2.86 Å
O: neighbours 2 to 4 Ti at 1.76–2.30 Å, 0 to 3 Ba at 2.73–3.20 Å
Volume 364.8 Å³ per formula unit, formation energy -103.91 eV per formula unit

---

BaTiO3
Space group Amm2 (No. 38), 10 atoms in the conventional cell
Cell: a = 3.952 Å, b = 5.669 Å, c = 5.699 Å
Ba ×2 at 0.5000 0.0000 0.0036; neighbours 12 O at 2.76–2.94 Å
Ti ×2 at 0.0000 0.0000 0.5191; neighbours 6 O at 1.85–2.17 Å
O ×4 at 0.0000 0.2443 0.7349; neighbours 2 Ti at 1.85–2.17 Å, 4 Ba at 2.78–2.86 Å
O ×2 at 0.5000 0.0000 0.4873; neighbours 2 Ti at 1.98 Å, 4 Ba at 2.76–2.94 Å
Volume 63.8 Å³ per formula unit, formation energy -17.22 eV per formula unit

---

Ba2Ti13O22
Space group Cmce (No. 64), 148 atoms in the conventional cell
Cell: a = 11.635 Å, b = 9.958 Å, c = 14.063 Å
Ba ×8 at 0.5000 0.3329 0.0871; neighbours 12 O at 2.84–3.07 Å
Ti ×16 at 0.3715 0.5718 0.6745; neighbours 6 O at 1.98–2.09 Å, 1 Ti at 2.83 Å
Ti ×8 at 0.7583 0.5000 0.5000; neighbours 6 O at 1.97–2.10 Å, 2 Ti at 2.75 Å
Ti ×16 at 0.7486 0.3280 0.8473; neighbours 6 O at 1.97–2.14 Å, 4 Ti at 2.74–2.90 Å
Ti ×4 at 0.5000 0.5000 0.5000; neighbours 6 O at 2.02–2.07 Å
Ti ×8 at 0.5000 0.1688 0.3331; neighbours 6 O at 1.99–2.06 Å, 2 Ti at 2.90 Å
O ×16 at 0.8798 0.4096 0.5807; neighbours 3 Ti at 1.98–2.02 Å, 2 Ba at 2.85–2.92 Å
O ×16 at 0.3707 0.7486 0.7482; neighbours 4 Ti at 2.04–2.14 Å, 1 Ba at 2.88 Å
O ×8 at 0.5000 0.3401 0.4064; neighbours 4 Ti at 1.99–2.07 Å, 1 Ba at 3.07 Å
O ×16 at 0.8755 0.4117 0.9213; neighbours 4 Ti at 1.99–2.10 Å, 1 Ba at 2.84 Å
O ×8 at 0.7500 0.4788 0.7500; neighbours 4 Ti at 2.00–2.03 Å
O ×16 at 0.7485 0.6509 0.5901; neighbours 3 Ti at 1.97–1.99 Å, 1 Ba at 2.93 Å
O ×8 at 0.5000 0.9977 0.7493; neighbours 3 Ti at 1.98–2.02 Å, 1 Ba at 2.84 Å
Volume 407.4 Å³ per formula unit, formation energy -119.44 eV per formula unit


# Relaxed crystal structure

BaTi10O20
Space group P-1 (No. 2), 62 atoms in the conventional cell
Cell: a = 8.344 Å, b = 10.300 Å, c = 10.309 Å, α = 88.80 °, β = 66.57 °, γ = 69.06 °
Ba ×2 at 0.9990 0.2984 0.2938
Ti ×2 at 0.1856 0.8892 0.3982
Ti ×2 at 0.1768 0.6746 0.2097
Ti ×2 at 0.1922 0.4831 0.9996
Ti ×2 at 0.1823 0.2846 0.8163
Ti ×2 at 0.1778 0.0861 0.6141
Ti ×2 at 0.5213 0.7353 0.5495
Ti ×2 at 0.4999 0.5465 0.3636
Ti ×2 at 0.5183 0.3364 0.1568
Ti ×2 at 0.5196 0.1346 0.9547
Ti ×2 at 0.5065 0.9354 0.7530
O ×2 at 0.9617 0.8296 0.1943
O ×2 at 0.9667 0.6344 0.9879
O ×2 at 0.9641 0.4342 0.7869
O ×2 at 0.9595 0.2301 0.5891
O ×2 at 0.9603 0.0345 0.3918
O ×2 at 0.3534 0.2624 0.3156
O ×2 at 0.3590 0.0637 0.1206
O ×2 at 0.3619 0.8633 0.9197
O ×2 at 0.3632 0.6626 0.7188
O ×2 at 0.3505 0.4741 0.5253
O ×2 at 0.3639 0.9353 0.6493
O ×2 at 0.3681 0.1325 0.8485
O ×2 at 0.3621 0.3286 0.0510
O ×2 at 0.3659 0.5309 0.2478
O ×2 at 0.3517 0.7355 0.4540
O ×2 at 0.6996 0.9803 0.5992
O ×2 at 0.6947 0.1847 0.7981
O ×2 at 0.6893 0.3801 0.9940
O ×2 at 0.6933 0.5864 0.2077
O ×2 at 0.6971 0.7868 0.3962
Volume 375.8 Å³ per formula unit, formation energy -101.68 eV per formula unit